GZn3, G = Mn, Co, Ni and Cu, space group P6_3/mmc (No. 194) (calculated, ±1.2 kcal/mol per atom)

- MnZn3: a 5.499 Å, c 4.351 Å, G–Zn distance 2.69 Å, formation energy from the elements -6 kcal/mol
- CoZn3: a 5.291 Å, c 4.256 Å, G–Zn distance 2.60 Å, formation energy from the elements -5 kcal/mol
- NiZn3: a 5.290 Å, c 4.266 Å, G–Zn distance 2.60 Å, formation energy from the elements -17 kcal/mol
- CuZn3: a 5.406 Å, c 4.265 Å, G–Zn distance 2.63 Å, formation energy from the elements -8 kcal/mol

Be3G2Si3O12, G = Ti, V, Cr, Mn and Fe, space group P2_1/c (No. 14) (±0.03 eV per atom)

compound      a (Å)  b (Å)  c (Å)   β (°)  G–O distance (Å)  energy of formation (eV per formula unit)
Be3Ti2Si3O12  7.949  7.507  15.776  120.1  1.94              -60.52
Be3V2Si3O12   7.904  7.407  15.653  120.0  1.96              -57.38
Be3Cr2Si3O12  7.864  7.334  15.636  120.1  1.92              -56.10
Be3Mn2Si3O12  7.885  7.323  15.702  119.2  1.91              -54.51
Be3Fe2Si3O12  7.907  7.362  15.731  120.0  1.93              -53.20

Mg3X2Si3O12, X = Sc, Ti, Cr, Fe, Co and Cu, space group Ia-3d (No. 230) (±3 kJ/mol per atom)

| compound | a (Å) | X–O distance (Å) | energy of formation (kJ/mol) |
| --- | --- | --- | --- |
| Mg3Sc2Si3O12 | 11.804 | 2.06 | -6452 |
| Mg3Ti2Si3O12 | 11.718 | 2.01 | -6041 |
| Mg3Cr2Si3O12 | 11.555 | 1.96 | -5722 |
| Mg3Fe2Si3O12 | 11.612 | 1.98 | -5369 |
| Mg3Co2Si3O12 | 11.393 | 1.89 | -5147 |
| Mg3Cu2Si3O12 | 11.496 | 1.94 | -4685 |

Mg3A2Si3O12, A = Cr, Mo and W, space group Ia-3d (No. 230) (±0.03 eV per atom)

{"compound": "Mg3Cr2Si3O12", "a (Å)": "11.555", "volume per formula unit (Å³)": "192.9", "A–O distance (Å)": "1.96", "formation energy from the elements (eV per formula unit)": "-59.30"}
{"compound": "Mg3Mo2Si3O12", "a (Å)": "11.820", "volume per formula unit (Å³)": "206.4", "A–O distance (Å)": "2.08", "formation energy from the elements (eV per formula unit)": "-53.92"}
{"compound": "Mg3W2Si3O12", "a (Å)": "11.840", "volume per formula unit (Å³)": "207.5", "A–O distance (Å)": "2.09", "formation energy from the elements (eV per formula unit)": "-51.41"}

Ag2MnQSe4, Q = Si, Ge and Sn, space group Pmn2_1 (No. 31)

Ag2MnSiSe4: a 7.916 Å; b 7.256 Å; c 6.789 Å; volume per formula unit 195.0 Å³; Q–Se distance 2.26 Å; formation energy -4.09 eV per formula unit. Ag2MnGeSe4: a 8.030 Å; b 7.303 Å; c 6.829 Å; volume per formula unit 200.3 Å³; Q–Se distance 2.35 Å; formation energy -3.48 eV per formula unit. Ag2MnSnSe4: a 8.248 Å; b 7.404 Å; c 6.950 Å; volume per formula unit 212.2 Å³; Q–Se distance 2.52 Å; formation energy -3.74 eV per formula unit.

Zn3X2Si3O12, X = Cr, Fe, Co and Cu, space group Ia-3d (No. 230) (±3 kJ/mol per atom)

| compound | a (Å) | X–O distance (Å) | formation energy from the elements (kJ/mol) |
| --- | --- | --- | --- |
| Zn3Cr2Si3O12 | 11.584 | 1.95 | -4842 |
| Zn3Fe2Si3O12 | 11.639 | 1.98 | -4488 |
| Zn3Co2Si3O12 | 11.430 | 1.89 | -4273 |
| Zn3Cu2Si3O12 | 11.532 | 1.94 | -3809 |